# Sr4Nb2O9 polymorphs (calculated, from a machine-learned potential, ±7 meV/atom)

A) P6_3/m, 231.7 Å³ per formula unit, energy above the lowest 5 meV/atom; a = 5.853 Å, c = 15.619 Å
   Sr: 6 to 12 O at 2.45–3.34 Å
   Nb: 6 O at 1.87–2.16 Å
   O: 1 to 2 Nb at 1.87–2.16 Å, 3 to 4 Sr at 2.45–3.34 Å

B) P-1, 213.6 Å³ per formula unit, energy above the lowest 35 meV/atom; a = 5.755 Å, b = 5.772 Å, c = 14.825 Å, α = 90.0 °, β = 91.2 °, γ = 119.8 °
   Sr: 6 to 12 O at 2.32–3.34 Å
   Nb: 6 O at 1.86–2.24 Å
   O: 1 to 2 Nb at 1.86–2.24 Å, 4 to 5 Sr at 2.32–3.34 Å

C) P1, 210.6 Å³ per formula unit, energy above the lowest 0 meV/atom; a = 10.023 Å, b = 10.090 Å, c = 10.126 Å, α = 60.7 °, β = 70.5 °, γ = 79.5 °
   Sr: 7 to 12 O at 2.35–3.38 Å
   Nb: 6 O at 1.85–2.60 Å
   O: 1 to 2 Nb at 1.85–2.60 Å, 3 to 5 Sr at 2.35–3.38 Å

---

# Sr4PtN4 polymorphs (±1.4 kcal/mol)

A) P-1, 160.2 Å³ per formula unit, energy above the lowest 17.6 kcal/mol
   Sr: 4 to 6 N at 2.46–2.94 Å
   Pt: 4 N at 1.98–2.23 Å
   N: 1 Pt at 1.98–2.23 Å, 5 Sr at 2.46–2.94 Å
B) P2_1/c, 180.6 Å³ per formula unit, energy above the lowest 0.0 kcal/mol
   Sr: 3 to 6 N at 2.39–3.45 Å
   N: 1 N at 1.29–1.31 Å, 4 to 5 Sr at 2.39–3.45 Å

---

# Sr4RuN4 polymorphs (±7 meV/atom)

A) P-1, 159.6 Å³ per formula unit, energy above the lowest 0 meV/atom; a = 6.322 Å, b = 6.367 Å, c = 8.975 Å, α = 70.4 °, β = 80.2 °, γ = 70.1 °
   Sr: 5 to 6 N at 2.48–3.28 Å
   Ru: 4 N at 1.83–2.13 Å
   N: 1 Ru at 1.83–2.13 Å, 5 to 6 Sr at 2.48–3.28 Å
B) Pnma, 172.1 Å³ per formula unit, energy above the lowest 75 meV/atom; a = 10.575 Å, b = 4.024 Å, c = 16.183 Å
   Sr: 3 to 7 N at 2.36–3.02 Å
   Ru: 2 N at 1.81–1.82 Å
   N: 0 to 1 Ru at 1.81–1.82 Å, 5 to 6 Sr at 2.36–3.02 Å, 0 to 1 N at 1.44 Å